Crystal structures (calculated, ±0.05 eV per atom)

NaAgC2
Space group P4/mmm (No. 123), 4 atoms in the conventional cell
Cell: a = 3.708 Å, c = 5.335 Å
Na ×1 at 0.0000 0.0000 0.5000; neighbours 8 C at 2.69 Å, 4 Na at 3.71 Å, 8 Ag at 3.74 Å
Ag ×1 at 0.5000 0.5000 0.0000; neighbours 2 C at 2.05 Å, 8 Na at 3.74 Å
C ×2 at 0.5000 0.5000 0.3837; neighbours 1 C at 1.24 Å, 1 Ag at 2.05 Å, 4 Na at 2.69 Å
Volume 73.4 Å³ per formula unit, formation energy 1.47 eV per formula unit
Same arrangement of atoms: NaAuC2

NaAgC2O4
Space group P2_1 (No. 4), 16 atoms in the conventional cell
Cell: a = 3.411 Å, b = 5.197 Å, c = 10.615 Å, β = 90.34 °
Na ×2 at 0.7094 0.4369 0.3971; neighbours 6 O at 2.29–2.60 Å
Ag ×2 at 0.4021 0.5482 0.0817; neighbours 4 O at 2.31–2.65 Å
C ×2 at 0.0462 0.5537 0.8098; neighbours 2 O at 1.25 Å, 1 C at 1.56 Å
C ×2 at 0.8484 0.4509 0.6865; neighbours 2 O at 1.25 Å, 1 C at 1.56 Å
O ×2 at 0.1681 0.1040 0.4047; neighbours 1 C at 1.25 Å, 3 Na at 2.31–2.53 Å
O ×2 at 0.9853 0.9203 0.0917; neighbours 1 C at 1.26 Å, 2 Ag at 2.35–2.40 Å
O ×2 at 0.7727 0.2617 0.1993; neighbours 1 C at 1.25 Å, 1 Na at 2.30 Å, 1 Ag at 2.31 Å
O ×2 at 0.2744 0.7243 0.3119; neighbours 1 C at 1.25 Å, 2 Na at 2.29–2.60 Å, 1 Ag at 2.65 Å
Volume 94.1 Å³ per formula unit, formation energy -10.39 eV per formula unit

NaAgC2O4
Space group P-1 (No. 2), 16 atoms in the conventional cell
Cell: a = 3.360 Å, b = 5.266 Å, c = 10.743 Å, α = 89.03 °, β = 87.96 °, γ = 89.35 °
Na ×2 at 0.3092 0.4380 0.1452; neighbours 6 O at 2.29–2.53 Å
Ag ×2 at 0.6391 0.9335 0.3364; neighbours 4 O at 2.32–2.45 Å
C ×2 at 0.0989 0.4391 0.4406; neighbours 2 O at 1.25 Å, 1 C at 1.56 Å
C ×2 at 0.8878 0.9529 0.0610; neighbours 2 O at 1.25 Å, 1 C at 1.56 Å
O ×2 at 0.1579 0.8871 0.8540; neighbours 1 C at 1.26 Å, 1 Ag at 2.32 Å, 2 Na at 2.33–2.46 Å
O ×2 at 0.2301 0.2711 0.9355; neighbours 1 C at 1.25 Å, 3 Na at 2.33–2.53 Å
O ×2 at 0.9280 0.4434 0.6614; neighbours 1 C at 1.25 Å, 1 Na at 2.29 Å, 1 Ag at 2.45 Å
O ×2 at 0.7255 0.7695 0.5436; neighbours 1 C at 1.25 Å, 2 Ag at 2.35–2.40 Å
Volume 95.0 Å³ per formula unit, formation energy -10.37 eV per formula unit

NaAgC2O4
Space group Pc (No. 7), 16 atoms in the conventional cell
Cell: a = 3.376 Å, b = 5.278 Å, c = 10.715 Å, β = 92.10 °
Na ×2 at 0.3302 0.3061 0.8530; neighbours 6 O at 2.31–2.60 Å
Ag ×2 at 0.6673 0.1802 0.1593; neighbours 5 O at 2.32–2.71 Å
C ×2 at 0.8953 0.2104 0.4372; neighbours 2 O at 1.25 Å, 1 C at 1.56 Å
C ×2 at 0.1023 0.3128 0.5600; neighbours 2 O at 1.25 Å, 1 C at 1.56 Å
O ×2 at 0.2689 0.4768 0.0507; neighbours 1 C at 1.25 Å, 1 Na at 2.32 Å, 1 Ag at 2.35 Å
O ×2 at 0.7774 0.0138 0.9354; neighbours 1 C at 1.25 Å, 2 Na at 2.31–2.60 Å, 1 Ag at 2.59 Å
O ×2 at 0.0924 0.8209 0.1567; neighbours 1 C at 1.25 Å, 1 Na at 2.32 Å, 2 Ag at 2.38–2.71 Å
O ×2 at 0.8663 0.6348 0.8478; neighbours 1 C at 1.26 Å, 1 Ag at 2.32 Å, 2 Na at 2.34–2.51 Å
Volume 95.4 Å³ per formula unit, formation energy -10.36 eV per formula unit

Ag2CO3
Space group P-6 (No. 174), 18 atoms in the conventional cell
Cell: a = 8.982 Å, c = 3.333 Å
Ag ×3 at 0.6643 0.0136 0.5000; neighbours 4 O at 2.20–2.46 Å
Ag ×3 at 0.6663 0.7044 0.0000; neighbours 5 O at 2.37–2.43 Å
C ×1 at 0.0000 0.0000 0.5000; neighbours 3 O at 1.28 Å
C ×1 at 0.3333 0.6667 0.5000; neighbours 3 O at 1.28 Å
C ×1 at 0.6667 0.3333 0.0000; neighbours 3 O at 1.29 Å
O ×3 at 0.9455 0.1078 0.5000; neighbours 1 C at 1.28 Å, 3 Ag at 2.23–2.43 Å
O ×3 at 0.3872 0.8287 0.5000; neighbours 1 C at 1.28 Å, 3 Ag at 2.20–2.42 Å
O ×3 at 0.5013 0.2587 0.0000; neighbours 1 C at 1.29 Å, 3 Ag at 2.37–2.46 Å
Volume 77.6 Å³ per formula unit, formation energy -5.19 eV per formula unit

AgCO2
Space group P-1 (No. 2), 8 atoms in the conventional cell
Cell: a = 3.270 Å, b = 5.138 Å, c = 5.961 Å, α = 103.94 °, β = 101.31 °, γ = 92.17 °
Ag ×2 at 0.3597 0.3449 0.6518; neighbours 4 O at 2.20–2.62 Å
C ×2 at 0.8815 0.8926 0.8890; neighbours 2 O at 1.25 Å, 1 C at 1.55 Å
O ×2 at 0.3069 0.3041 0.0742; neighbours 1 C at 1.25 Å, 2 Ag at 2.20–2.61 Å
O ×2 at 0.8987 0.9372 0.6931; neighbours 1 C at 1.25 Å, 2 Ag at 2.20–2.62 Å
Volume 47.5 Å³ per formula unit, formation energy -3.54 eV per formula unit

Ag2CO3
Space group Pmc2_1 (No. 26), 36 atoms in the conventional cell
Cell: a = 3.336 Å, b = 15.546 Å, c = 8.987 Å
Ag ×2 at 0.0000 0.5891 0.1574; neighbours 4 O at 2.19–2.47 Å
Ag ×2 at 0.5000 0.4359 0.3160; neighbours 5 O at 2.37–2.44 Å
Ag ×2 at 0.5000 0.7507 0.3692; neighbours 5 O at 2.36–2.44 Å
Ag ×2 at 0.0000 0.0921 0.6608; neighbours 4 O at 2.19–2.45 Å
Ag ×2 at 0.0000 0.7509 0.6799; neighbours 4 O at 2.19–2.46 Å
Ag ×2 at 0.5000 0.9335 0.8125; neighbours 5 O at 2.35–2.45 Å
C ×2 at 0.0000 0.4167 0.9991; neighbours 3 O at 1.28 Å
C ×2 at 0.5000 0.7500 0.9993; neighbours 3 O at 1.29 Å
C ×2 at 0.0000 0.9169 0.4993; neighbours 3 O at 1.28 Å
O ×2 at 0.5000 0.2956 0.6189; neighbours 1 C at 1.29 Å, 3 Ag at 2.36–2.47 Å
O ×2 at 0.0000 0.3631 0.8907; neighbours 1 C at 1.28 Å, 3 Ag at 2.23–2.44 Å
O ×2 at 0.0000 0.4982 0.9718; neighbours 1 C at 1.29 Å, 3 Ag at 2.19–2.41 Å
O ×2 at 0.0000 0.3899 0.1339; neighbours 1 C at 1.28 Å, 3 Ag at 2.23–2.44 Å
O ×2 at 0.5000 0.2869 0.3710; neighbours 1 C at 1.29 Å, 3 Ag at 2.37–2.46 Å
O ×2 at 0.0000 0.8622 0.3918; neighbours 1 C at 1.29 Å, 3 Ag at 2.19–2.41 Å
O ×2 at 0.0000 0.9976 0.4726; neighbours 1 C at 1.28 Å, 3 Ag at 2.24–2.45 Å
O ×2 at 0.5000 0.1671 0.5081; neighbours 1 C at 1.29 Å, 3 Ag at 2.35–2.45 Å
O ×2 at 0.0000 0.8895 0.6346; neighbours 1 C at 1.29 Å, 3 Ag at 2.19–2.41 Å
Volume 77.7 Å³ per formula unit, formation energy -5.19 eV per formula unit

AgCO2
Space group P2_1/c (No. 14), 16 atoms in the conventional cell
Cell: a = 3.370 Å, b = 6.229 Å, c = 9.403 Å, β = 102.28 °
Ag ×4 at 0.6429 0.4920 0.1560; neighbours 4 O at 2.23–2.55 Å
C ×4 at 0.0955 0.3869 0.4972; neighbours 2 O at 1.25 Å, 1 C at 1.55 Å
O ×4 at 0.6603 0.8268 0.8900; neighbours 1 C at 1.25 Å, 2 Ag at 2.23–2.46 Å
O ×4 at 0.9928 0.2161 0.8808; neighbours 1 C at 1.25 Å, 2 Ag at 2.26–2.55 Å
Volume 48.2 Å³ per formula unit, formation energy -3.55 eV per formula unit

Crystal structures (±5 kJ/mol per atom)

### CaAg3
Space group I4/mmm (No. 139), 8 atoms in the conventional cell
Cell: a = 4.411 Å, c = 8.226 Å
Ca ×2 at 0.5000 0.5000 0.5000; neighbours 12 Ag at 3.02–3.12 Å
Ag ×4 at 0.5000 0.0000 0.7500; neighbours 4 Ca at 3.02 Å, 8 Ag at 3.02–3.12 Å
Ag ×2 at 0.5000 0.5000 0.0000; neighbours 8 Ag at 3.02 Å, 4 Ca at 3.12 Å
Volume 80.0 Å³ per formula unit, formation energy -48 kJ/mol

---

### Ca3Ag8
Space group Im-3m (No. 229), 44 atoms in the conventional cell
Cell: a = 9.851 Å
Ca ×12 at 0.5000 0.7789 0.5000; neighbours 12 Ag at 3.10–3.49 Å, 5 Ca at 3.88–4.36 Å
Ag ×24 at 0.0000 0.3412 0.3412; neighbours 8 Ag at 2.77–3.13 Å, 4 Ca at 3.10–3.42 Å
Ag ×8 at 0.7500 0.2500 0.2500; neighbours 6 Ag at 2.77 Å, 6 Ca at 3.49 Å
Volume 239.0 Å³ per formula unit, formation energy -178 kJ/mol